Lowest-energy products of mixtures of solids, 0 K (computed)

NbF5 + BF3: no products of lower energy found
PF5 + AsF5: no products of lower energy found
CeF4 + 2 Ca → Ce + 2 CaF2   -5.81 ± 0.14 eV
Tb2O3 + Ta: no products of lower energy found
3 CuF2 + 2 Cr → 3 Cu + 2 CrF3   -7.00 ± 0.2 eV
CCl4 + Tc → C + TcCl4   -2.56 ± 0.12 eV